# Crystal structures (computed, ±0.03 eV per atom)

### Tl2Ca4CO9
Space group Imm2 (No. 44), 32 atoms in the conventional cell
Cell: a = 4.812 Å, b = 18.072 Å, c = 4.760 Å
Ca ×4 at 0.5000 0.8914 0.9870; neighbours 7 O at 2.41–2.55 Å
Ca ×4 at 0.0000 0.8908 0.4710; neighbours 8 O at 2.31–2.78 Å
Tl ×4 at 0.0000 0.7464 0.9835; neighbours 6 O at 2.09–2.41 Å
C ×2 at 0.5000 0.5000 0.4938; neighbours 3 O at 1.28 Å
O ×4 at 0.5000 0.8705 0.4866; neighbours 1 Tl at 2.11 Å, 4 Ca at 2.41–2.43 Å
O ×4 at 0.0000 0.8618 0.9784; neighbours 1 Tl at 2.09 Å, 4 Ca at 2.40–2.47 Å
O ×4 at 0.5000 0.7502 0.9832; neighbours 4 Tl at 2.38–2.41 Å, 2 Ca at 2.55 Å
O ×4 at 0.7290 0.5000 0.6311; neighbours 1 C at 1.28 Å, 4 Ca at 2.45–2.78 Å
O ×2 at 0.0000 0.0000 0.7246; neighbours 1 C at 1.28 Å, 2 Ca at 2.31 Å
Volume 207.0 Å³ per formula unit, formation energy -36.87 eV per formula unit

### Ca5V3CO12
Space group P6_3/m (No. 176), 42 atoms in the conventional cell
Cell: a = 10.094 Å, c = 6.750 Å
Ca ×4 at 0.6667 0.3333 0.4969; neighbours 9 O at 2.37–2.95 Å
Ca ×6 at 0.7292 0.9727 0.2500; neighbours 5 O at 2.31–2.46 Å, 1 C at 2.61 Å
V ×6 at 0.5901 0.6219 0.2500; neighbours 4 O at 1.70–1.73 Å
C ×2 at 0.0000 0.0000 0.2500; neighbours 3 Ca at 2.61 Å
O ×6 at 0.8428 0.3536 0.2500; neighbours 1 V at 1.70 Å, 2 Ca at 2.37 Å
O ×6 at 0.3922 0.5351 0.2500; neighbours 1 V at 1.73 Å, 3 Ca at 2.32–2.41 Å
O ×12 at 0.6531 0.7418 0.4495; neighbours 1 V at 1.71 Å, 3 Ca at 2.31–2.95 Å
Volume 297.8 Å³ per formula unit, formation energy -55.66 eV per formula unit